Crystal structure (calculated, from a machine-learned potential, ±0.03 eV/atom)

### MgTbSe3
Space group P-1 (No. 2), 10 atoms in the conventional cell
Cell: a = 5.837 Å, b = 7.100 Å, c = 7.188 Å, α = 111.80 °, β = 97.12 °, γ = 113.55 °
Tb ×2 at 0.9337 0.1508 0.8052; neighbours 7 Se at 2.86–3.29 Å
Mg ×2 at 0.6707 0.3315 0.5002; neighbours 6 Se at 2.67–2.72 Å
Se ×2 at 0.1450 0.5986 0.8053; neighbours 2 Mg at 2.68–2.70 Å, 2 Tb at 2.91 Å
Se ×2 at 0.6863 0.7008 0.8014; neighbours 2 Mg at 2.67–2.69 Å, 2 Tb at 2.90–2.92 Å
Se ×2 at 0.3364 0.0783 0.6519; neighbours 2 Mg at 2.68–2.72 Å, 3 Tb at 2.86–3.29 Å
Volume 120.1 Å³ per formula unit, formation energy -1.474 eV/atom